# Polymorphs of PbClF (calculated, machine-learned potential, ±1.9 kJ/mol)

a) C2/m, 68.9 Å³ per formula unit, energy above the lowest 21.5 kJ/mol; a = 10.560 Å, b = 4.311 Å, c = 6.323 Å, β = 106.9 °
   Pb (0.662, 0.500, 0.739): 3 F at 2.33–2.38 Å, 5 Cl at 2.66–3.45 Å
   Cl (0.397, 0.000, 0.665): 5 Pb at 2.66–3.45 Å
   F (0.764, 0.500, 0.118): 3 Pb at 2.33–2.38 Å

b) P-1, 72.2 Å³ per formula unit, energy above the lowest 28.0 kJ/mol; a = 4.423 Å, b = 5.396 Å, c = 7.032 Å, α = 92.7 °, β = 106.5 °, γ = 114.0 °
   Pb (0.447, 0.191, 0.723): 3 F at 2.36–2.42 Å, 4 Cl at 2.72–3.25 Å
   Cl (0.231, 0.679, 0.819): 4 Pb at 2.72–3.25 Å
   F (0.180, 0.967, 0.381): 3 Pb at 2.36–2.42 Å

c) P4/nmm, 59.2 Å³ per formula unit, energy above the lowest 0.0 kJ/mol; a = 4.064 Å, c = 7.163 Å; origin choice 2
   Pb (0.250, 0.250, 0.794): 4 F at 2.51 Å, 5 Cl at 3.06–3.17 Å
   Cl (0.750, 0.750, 0.649): 5 Pb at 3.06–3.17 Å
   F (0.750, 0.250, 0.000): 4 Pb at 2.51 Å


# Polymorphs of PbF2 (±7 meV/atom)

A) Fm-3m, 50.8 Å³ per formula unit, relative energy 4 meV/atom
   Pb: 8 F at 2.55 Å
   F: 4 Pb at 2.55 Å
B) Pnma, 46.9 Å³ per formula unit, relative energy 0 meV/atom
   Pb: 7 F at 2.38–2.64 Å
   F: 3 Pb at 2.38–2.63 Å
   F: 4 Pb at 2.42–2.64 Å


# Polymorphs of PbFe2Bi2TiO9 (±2 kcal/mol)

A) P3, 185.7 Å³ per formula unit, relative energy 0.0 kcal/mol
   Ti: 6 O at 1.85–2.14 Å
   Fe: 6 O at 1.94–2.11 Å
   Bi: 6 O at 2.20–2.63 Å
   Pb: 9 O at 2.49–3.04 Å
   O: 0 to 1 Ti at 1.85–2.14 Å, 1 to 2 Fe at 1.94–2.11 Å, 0 to 2 Pb at 2.49–3.04 Å, 1 to 2 Bi at 2.20–2.63 Å

B) P3, 183.6 Å³ per formula unit, relative energy 3.1 kcal/mol
   Ti: 6 O at 1.82–2.19 Å
   Fe: 6 O at 1.92–2.15 Å
   Bi: 6 O at 2.29–2.48 Å
   Pb: 9 O at 2.40–3.00 Å
   O: 0 to 2 Fe at 1.92–2.15 Å, 0 to 2 Ti at 1.82–2.19 Å, 0 to 2 Bi at 2.29–2.48 Å, 0 to 3 Pb at 2.40–3.00 Å

C) Cmm2, 196.2 Å³ per formula unit, relative energy 2.6 kcal/mol
   Ti: 5 O at 1.73–1.95 Å
   Fe: 5 O at 1.83–2.02 Å
   Bi: 7 O at 2.24–2.79 Å
   Pb: 8 O at 2.43–2.95 Å
   O: 0 to 2 Fe at 1.83–2.02 Å, 0 to 3 Bi at 2.24–2.79 Å, 0 to 1 Ti at 1.73–1.95 Å, 0 to 2 Pb at 2.43–2.95 Å


# Polymorphs of PbGa2Se4 (±7 meV/atom)

a) Fddd, 179.1 Å³ per formula unit, energy above the lowest 0 meV/atom; a = 12.697 Å, b = 21.141 Å, c = 21.353 Å
   Ga: 4 Se at 2.37–2.43 Å
   Pb: 8 Se at 3.14–3.21 Å
   Se: 2 Ga at 2.37–2.43 Å, 2 Pb at 3.14–3.21 Å

b) Cccm, 178.5 Å³ per formula unit, energy above the lowest 9 meV/atom; a = 6.249 Å, b = 10.656 Å, c = 10.719 Å
   Ga: 4 Se at 2.39–2.45 Å
   Pb: 8 Se at 3.16–3.20 Å
   Se: 2 Ga at 2.39–2.45 Å, 2 Pb at 3.16–3.20 Å